Crystal structures (calculated, machine-learned potential, ±3 kJ/mol per atom)

Na3Sc2P3O12
Space group C2/c (No. 15), 80 atoms in the conventional cell
Cell: a = 15.259 Å, b = 8.916 Å, c = 9.182 Å, β = 122.93 °
Na ×8 at 0.6719 0.5867 0.6571; neighbours 6 O at 2.32–2.81 Å
Na ×4 at 0.0000 0.6167 0.7500; neighbours 8 O at 2.48–2.67 Å
Sc ×8 at 0.4015 0.7525 0.4526; neighbours 6 O at 2.03–2.12 Å
P ×8 at 0.8588 0.6082 0.2584; neighbours 4 O at 1.52 Å
P ×4 at 0.5000 0.5432 0.2500; neighbours 4 O at 1.53 Å
O ×8 at 0.4403 0.8107 0.9263; neighbours 1 P at 1.54 Å, 1 Sc at 2.10 Å, 2 Na at 2.47–2.67 Å
O ×8 at 0.9269 0.8573 0.7740; neighbours 1 P at 1.53 Å, 1 Sc at 2.12 Å, 2 Na at 2.48–2.81 Å
O ×8 at 0.5664 0.4445 0.4099; neighbours 1 P at 1.53 Å, 1 Sc at 2.06 Å, 1 Na at 2.32 Å
O ×8 at 0.7528 0.6798 0.1954; neighbours 1 P at 1.53 Å, 1 Sc at 2.08 Å, 2 Na at 2.41–2.61 Å
O ×8 at 0.6449 0.0597 0.7092; neighbours 1 P at 1.53 Å, 1 Sc at 2.09 Å, 2 Na at 2.38–2.49 Å
O ×8 at 0.8865 0.6217 0.1226; neighbours 1 P at 1.52 Å, 1 Sc at 2.03 Å, 1 Na at 2.59 Å
Volume 262.1 Å³ per formula unit, formation energy -5802 kJ/mol

Na4Sc2P3O12
Space group R-3c (No. 167), 126 atoms in the conventional cell
Cell: a = 9.181 Å, c = 20.581 Å
Na ×18 at 0.6385 0.0000 0.2500; neighbours 6 O at 2.37–2.64 Å
Na ×6 at 0.6667 0.3333 0.3333; neighbours 6 O at 2.39 Å
Sc ×12 at 0.3333 0.6667 0.0086; neighbours 6 O at 2.09–2.22 Å
P ×18 at 0.3126 0.0000 0.2500; neighbours 4 O at 1.53 Å
O ×36 at 0.5128 0.6713 0.2517; neighbours 1 P at 1.54 Å, 1 Sc at 2.22 Å, 3 Na at 2.39–2.64 Å
O ×36 at 0.5445 0.8895 0.3558; neighbours 1 P at 1.53 Å, 1 Sc at 2.09 Å, 1 Na at 2.37 Å
Volume 250.4 Å³ per formula unit, formation energy -5749 kJ/mol

Na3Sc2P3O12
Space group C2/c (No. 15), 80 atoms in the conventional cell
Cell: a = 15.394 Å, b = 8.942 Å, c = 8.956 Å, β = 125.58 °
Na ×8 at 0.8224 0.9298 0.2578; neighbours 8 O at 2.40–2.92 Å
Na ×4 at 0.2500 0.2500 0.5000; neighbours 6 O at 2.41–2.50 Å
Sc ×8 at 0.8985 0.7430 0.9436; neighbours 6 O at 2.00–2.15 Å
P ×4 at 0.5000 0.5465 0.2500; neighbours 4 O at 1.53 Å
P ×8 at 0.6537 0.0968 0.2672; neighbours 4 O at 1.53–1.54 Å
O ×8 at 0.9315 0.9474 0.0790; neighbours 1 P at 1.54 Å, 1 Sc at 2.09 Å, 2 Na at 2.58–2.92 Å
O ×8 at 0.0465 0.6627 0.1129; neighbours 1 P at 1.53 Å, 1 Sc at 2.00 Å, 1 Na at 2.90 Å
O ×8 at 0.8273 0.6302 0.0487; neighbours 1 P at 1.53 Å, 1 Sc at 2.07 Å, 1 Na at 2.40 Å
O ×8 at 0.9222 0.8585 0.7635; neighbours 1 P at 1.53 Å, 1 Sc at 2.12 Å, 2 Na at 2.42–2.50 Å
O ×8 at 0.8381 0.5724 0.7479; neighbours 1 P at 1.53 Å, 1 Sc at 2.09 Å, 2 Na at 2.41–2.44 Å
O ×8 at 0.7393 0.8281 0.7541; neighbours 1 P at 1.54 Å, 1 Sc at 2.15 Å, 3 Na at 2.47–2.51 Å
Volume 250.7 Å³ per formula unit, formation energy -5807 kJ/mol

Na3Sc2P3O12
Space group Cc (No. 9), 80 atoms in the conventional cell
Cell: a = 15.475 Å, b = 8.905 Å, c = 8.877 Å, β = 124.99 °
Na ×4 at 0.2461 0.2200 0.4924; neighbours 6 O at 2.33–2.66 Å
Na ×4 at 0.0065 0.3902 0.2550; neighbours 8 O at 2.41–2.95 Å
Na ×4 at 0.3174 0.5670 0.3928; neighbours 8 O at 2.42–3.00 Å
Sc ×4 at 0.1028 0.2429 0.6503; neighbours 6 O at 2.00–2.16 Å
Sc ×4 at 0.3983 0.7497 0.8566; neighbours 6 O at 2.01–2.14 Å
P ×4 at 0.4947 0.5486 0.2573; neighbours 4 O at 1.52–1.54 Å
P ×4 at 0.3580 0.1056 0.9506; neighbours 4 O at 1.53 Å
P ×4 at 0.1494 0.6041 0.5551; neighbours 4 O at 1.53–1.54 Å
O ×4 at 0.1579 0.4314 0.5752; neighbours 1 P at 1.54 Å, 1 Sc at 2.16 Å, 3 Na at 2.46–2.66 Å
O ×4 at 0.3505 0.9342 0.9440; neighbours 1 P at 1.53 Å, 1 Sc at 2.12 Å, 2 Na at 2.34–2.44 Å
O ×4 at 0.4295 0.4647 0.3103; neighbours 1 P at 1.53 Å, 1 Sc at 2.07 Å, 1 Na at 2.42 Å
O ×4 at 0.0448 0.9350 0.2010; neighbours 1 P at 1.52 Å, 1 Sc at 2.00 Å, 1 Na at 2.97 Å
O ×4 at 0.2615 0.1781 0.7803; neighbours 1 P at 1.53 Å, 1 Sc at 2.11 Å, 2 Na at 2.43–2.46 Å
O ×4 at 0.2431 0.6725 0.7330; neighbours 1 P at 1.53 Å, 1 Sc at 2.10 Å, 2 Na at 2.45–2.47 Å
O ×4 at 0.3691 0.1582 0.1251; neighbours 1 P at 1.53 Å, 1 Sc at 2.01 Å, 2 Na at 2.95–3.00 Å
O ×4 at 0.1493 0.6393 0.3860; neighbours 1 P at 1.53 Å, 1 Sc at 2.07 Å, 2 Na at 2.65–2.87 Å
O ×4 at 0.4557 0.1575 0.9612; neighbours 1 P at 1.53 Å, 1 Sc at 2.10 Å, 1 Na at 2.41 Å
O ×4 at 0.0479 0.6602 0.5278; neighbours 1 P at 1.53 Å, 1 Sc at 2.07 Å, 1 Na at 2.48 Å
O ×4 at 0.0802 0.1480 0.4127; neighbours 1 P at 1.53 Å, 1 Sc at 2.11 Å, 2 Na at 2.33–2.47 Å
O ×4 at 0.4172 0.6508 0.0935; neighbours 1 P at 1.54 Å, 1 Sc at 2.14 Å, 3 Na at 2.48–2.53 Å
Volume 250.5 Å³ per formula unit, formation energy -5810 kJ/mol

Na3Sc2P3O12
Space group C2/c (No. 15), 80 atoms in the conventional cell
Cell: a = 15.392 Å, b = 8.884 Å, c = 9.010 Å, β = 123.33 °
Na ×4 at 0.0000 0.8951 0.7500; neighbours 8 O at 2.43–2.60 Å
Na ×8 at 0.3168 0.8735 0.9179; neighbours 6 O at 2.28–2.93 Å
Sc ×8 at 0.0993 0.7486 0.5548; neighbours 6 O at 2.02–2.14 Å
P ×8 at 0.3593 0.6121 0.7623; neighbours 4 O at 1.52–1.56 Å
P ×4 at 0.0000 0.5477 0.7500; neighbours 4 O at 1.52 Å
O ×8 at 0.3864 0.6369 0.6249; neighbours 1 P at 1.52 Å, 1 Sc at 2.02 Å, 1 Na at 2.60 Å
O ×8 at 0.2544 0.6816 0.7052; neighbours 1 P at 1.53 Å, 1 Sc at 2.08 Å, 2 Na at 2.34–2.93 Å
O ×8 at 0.4183 0.8522 0.2473; neighbours 1 P at 1.53 Å, 1 Sc at 2.14 Å, 2 Na at 2.49–2.52 Å
O ×8 at 0.0573 0.4516 0.9177; neighbours 1 P at 1.52 Å, 1 Sc at 2.06 Å, 1 Na at 2.28 Å
O ×8 at 0.1454 0.0615 0.2191; neighbours 1 P at 1.56 Å, 1 Sc at 2.09 Å, 2 Na at 2.30–2.43 Å
O ×8 at 0.0575 0.8189 0.0587; neighbours 1 P at 1.53 Å, 1 Sc at 2.13 Å, 2 Na at 2.50 Å
Volume 257.4 Å³ per formula unit, formation energy -5808 kJ/mol

Na7Sc4SiP5O24
Space group P1 (No. 1), 123 atoms in the conventional cell
Cell: a = 8.982 Å, b = 8.985 Å, c = 21.726 Å, α = 89.77 °, β = 89.89 °, γ = 60.04 °
Na: neighbours 6 to 8 O at 2.34–3.05 Å
Sc: neighbours 6 O at 1.98–2.18 Å
Si: neighbours 4 O at 1.62 Å
P: neighbours 4 O at 1.52–1.55 Å
O: neighbours 0 to 1 P at 1.52–1.55 Å, 1 Sc at 1.98–2.18 Å, 1 to 3 Na at 2.34–3.05 Å, 0 to 1 Si at 1.62 Å
Volume 506.3 Å³ per formula unit, formation energy -11902 kJ/mol

Na7Sc2Sn2Si3P3O24
Space group P1 (No. 1), 123 atoms in the conventional cell
Cell: a = 8.962 Å, b = 8.966 Å, c = 21.773 Å, α = 89.70 °, β = 89.73 °, γ = 60.05 °
Na: neighbours 6 to 8 O at 2.35–3.05 Å
Sc: neighbours 6 O at 1.97–2.22 Å
Si: neighbours 4 O at 1.60–1.65 Å
Sn: neighbours 6 O at 1.97–2.14 Å
P: neighbours 4 O at 1.52–1.55 Å
O: neighbours 0 to 1 P at 1.52–1.55 Å, 0 to 1 Sn at 1.97–2.14 Å, 0 to 3 Na at 2.35–3.05 Å, 0 to 1 Si at 1.60–1.65 Å, 0 to 1 Sc at 1.97–2.22 Å
Volume 505.3 Å³ per formula unit, formation energy -10926 kJ/mol

Na5Sc2Sn2SiP5O24
Space group P1 (No. 1), 117 atoms in the conventional cell
Cell: a = 8.823 Å, b = 8.837 Å, c = 21.944 Å, α = 90.01 °, β = 90.00 °, γ = 119.86 °
Na: neighbours 6 to 8 O at 2.32–2.99 Å
Sc: neighbours 6 O at 1.98–2.18 Å
Si: neighbours 4 O at 1.59–1.65 Å
Sn: neighbours 6 O at 1.95–2.11 Å
P: neighbours 4 O at 1.49–1.57 Å
O: neighbours 0 to 1 P at 1.49–1.57 Å, 0 to 1 Sc at 1.98–2.18 Å, 0 to 3 Na at 2.32–2.99 Å, 0 to 1 Sn at 1.95–2.11 Å, 0 to 1 Si at 1.59–1.65 Å
Volume 494.7 Å³ per formula unit, formation energy -10271 kJ/mol

Crystal structures (±0.03 eV/atom)

### NaSc3TaP3S3O24
Space group P1 (No. 1), 105 atoms in the conventional cell
Cell: a = 8.658 Å, b = 8.673 Å, c = 22.482 Å, α = 89.93 °, β = 89.94 °, γ = 60.19 °
Na: neighbours 6 to 7 O at 2.30–3.05 Å
Sc: neighbours 6 O at 1.96–2.20 Å
Ta: neighbours 6 O at 1.85–2.10 Å
P: neighbours 4 O at 1.50–1.62 Å
S: neighbours 4 O at 1.44–1.52 Å
O: neighbours 0 to 1 S at 1.44–1.52 Å, 0 to 1 Sc at 1.96–2.20 Å, 0 to 1 P at 1.50–1.62 Å, 0 to 1 Na at 2.30–3.05 Å, 0 to 1 Ta at 1.85–2.10 Å
Volume 488.3 Å³ per formula unit, formation energy -2.639 eV/atom

### Na3Sc3TaP5SO24
Space group P1 (No. 1), 111 atoms in the conventional cell
Cell: a = 8.738 Å, b = 8.754 Å, c = 22.194 Å, α = 90.02 °, β = 90.34 °, γ = 119.92 °
Na: neighbours 6 to 8 O at 2.33–2.85 Å
Sc: neighbours 6 O at 1.99–2.21 Å
Ta: neighbours 6 O at 1.89–2.09 Å
P: neighbours 4 O at 1.49–1.60 Å
S: neighbours 4 O at 1.45–1.50 Å
O: neighbours 0 to 1 P at 1.49–1.60 Å, 0 to 1 Sc at 1.99–2.21 Å, 0 to 2 Na at 2.33–2.85 Å, 0 to 1 S at 1.45–1.50 Å, 0 to 1 Ta at 1.89–2.09 Å
Volume 490.4 Å³ per formula unit, formation energy -2.868 eV/atom

### NaScTiP2SO12
Space group Cc (No. 9), 72 atoms in the conventional cell
Cell: a = 14.965 Å, b = 8.587 Å, c = 8.815 Å, β = 124.02 °
Na ×4 at 0.7536 0.7637 0.4984
Sc ×4 at 0.1053 0.2572 0.0699
Ti ×4 at 0.8926 0.7490 0.9392
P ×4 at 0.9944 0.4569 0.2536
P ×4 at 0.8584 0.9024 0.2535
S ×4 at 0.1466 0.8868 0.2470
O ×4 at 0.9328 0.5695 0.0839
O ×4 at 0.0455 0.8317 0.0811
O ×4 at 0.8550 0.8626 0.0757
O ×4 at 0.0627 0.4488 0.9245
O ×4 at 0.9621 0.1553 0.9175
O ×4 at 0.1523 0.1486 0.9122
O ×4 at 0.9083 0.6350 0.7588
O ×4 at 0.8538 0.9190 0.7613
O ×4 at 0.2348 0.1943 0.7497
O ×4 at 0.0682 0.3465 0.2396
O ×4 at 0.1601 0.0541 0.2405
O ×4 at 0.7635 0.8290 0.2437
Volume 234.7 Å³ per formula unit, formation energy -2.699 eV/atom

### NaYScPS2O12
Space group P1 (No. 1), 108 atoms in the conventional cell
Cell: a = 8.843 Å, b = 8.846 Å, c = 22.976 Å, α = 89.90 °, β = 89.73 °, γ = 60.06 °
Na: neighbours 6 O at 2.31–3.04 Å
Y: neighbours 6 O at 2.11–2.33 Å
Sc: neighbours 6 O at 1.95–2.21 Å
P: neighbours 4 O at 1.52–1.54 Å
S: neighbours 4 O at 1.46–1.48 Å
O: neighbours 0 to 1 P at 1.52–1.54 Å, 0 to 1 Sc at 1.95–2.21 Å, 0 to 1 S at 1.46–1.48 Å, 0 to 1 Y at 2.11–2.33 Å, 0 to 1 Na at 2.31–3.04 Å
Volume 259.6 Å³ per formula unit, formation energy -2.638 eV/atom

### Na3Zn2Sc2PS5O24
Space group P1 (No. 1), 111 atoms in the conventional cell
Cell: a = 8.693 Å, b = 8.696 Å, c = 21.963 Å, α = 89.51 °, β = 89.68 °, γ = 60.06 °
Na: neighbours 6 to 9 O at 2.29–3.03 Å
Sc: neighbours 6 O at 1.95–2.18 Å
Zn: neighbours 6 O at 1.95–2.30 Å
P: neighbours 4 O at 1.51–1.56 Å
S: neighbours 4 O at 1.44–1.49 Å
O: neighbours 0 to 1 S at 1.44–1.49 Å, 0 to 1 Sc at 1.95–2.18 Å, 0 to 2 Na at 2.29–3.03 Å, 0 to 1 P at 1.51–1.56 Å, 0 to 1 Zn at 1.95–2.30 Å
Volume 479.5 Å³ per formula unit, formation energy -2.217 eV/atom

### Na7Zn2Sc2P5SO24
Space group P1 (No. 1), 123 atoms in the conventional cell
Cell: a = 8.927 Å, b = 8.932 Å, c = 21.436 Å, α = 89.69 °, β = 89.97 °, γ = 60.10 °
Na: neighbours 6 to 9 O at 2.31–3.04 Å
Sc: neighbours 6 O at 1.96–2.25 Å
Zn: neighbours 6 O at 1.99–2.33 Å
P: neighbours 4 O at 1.52–1.57 Å
S: neighbours 4 O at 1.45–1.49 Å
O: neighbours 0 to 1 S at 1.45–1.49 Å, 0 to 1 Sc at 1.96–2.25 Å, 1 to 3 Na at 2.31–3.04 Å, 0 to 1 P at 1.52–1.57 Å, 0 to 1 Zn at 1.99–2.33 Å
Volume 493.9 Å³ per formula unit, formation energy -2.620 eV/atom

### NaSc2Zr2P3S3O24
Space group P1 (No. 1), 105 atoms in the conventional cell
Cell: a = 8.778 Å, b = 8.790 Å, c = 22.531 Å, α = 89.74 °, β = 89.86 °, γ = 60.08 °
Na: neighbours 6 O at 2.32–2.76 Å
Zr: neighbours 6 O at 1.96–2.19 Å
Sc: neighbours 6 O at 1.96–2.22 Å
P: neighbours 4 O at 1.50–1.56 Å
S: neighbours 4 O at 1.45–1.49 Å
O: neighbours 0 to 1 P at 1.50–1.56 Å, 0 to 1 Zr at 1.96–2.19 Å, 0 to 1 S at 1.45–1.49 Å, 0 to 1 Sc at 1.96–2.22 Å, 0 to 1 Na at 2.32–2.76 Å
Volume 502.2 Å³ per formula unit, formation energy -2.695 eV/atom

### NaScZrP2SO12
Space group Cc (No. 9), 72 atoms in the conventional cell
Cell: a = 15.221 Å, b = 8.750 Å, c = 9.074 Å, β = 124.33 °
Na ×4 at 0.2557 0.2736 0.4917
Zr ×4 at 0.3932 0.2497 0.9354
Sc ×4 at 0.1020 0.2596 0.0636
P ×4 at 0.0007 0.4549 0.2531
P ×4 at 0.3539 0.3943 0.2513
S ×4 at 0.1460 0.8992 0.2529
O ×4 at 0.9391 0.5591 0.0872
O ×4 at 0.0469 0.8438 0.0903
O ×4 at 0.8498 0.8591 0.0806
O ×4 at 0.5633 0.9489 0.9201
O ×4 at 0.4583 0.6590 0.9144
O ×4 at 0.6512 0.6426 0.9120
O ×4 at 0.4177 0.1432 0.7563
O ×4 at 0.3451 0.4302 0.7575
O ×4 at 0.2333 0.1752 0.7523
O ×4 at 0.0773 0.3512 0.2435
O ×4 at 0.1552 0.0638 0.2459
O ×4 at 0.2612 0.3188 0.2420
Volume 249.5 Å³ per formula unit, formation energy -2.817 eV/atom

Crystal structure (±0.03 eV per atom)

### ScNb6Cl13O3
Space group I4_122 (No. 98), 184 atoms in the conventional cell
Cell: a = 9.064 Å, c = 52.254 Å
Sc ×8 at 0.5000 0.5000 0.5941
Nb ×16 at 0.4190 0.8567 0.9664
Nb ×16 at 0.0920 0.8725 0.8406
Nb ×16 at 0.1937 0.1161 0.8131
Cl ×16 at 0.8025 0.8636 0.5311
Cl ×16 at 0.8184 0.0229 0.9708
Cl ×16 at 0.9520 0.7687 0.9293
Cl ×16 at 0.2051 0.1211 0.5963
Cl ×16 at 0.1910 0.6790 0.8125
Cl ×8 at 0.0000 0.5000 0.5031
Cl ×8 at 0.3306 0.6694 0.0000
Cl ×8 at 0.2500 0.7308 0.8750
O ×16 at 0.7784 0.0170 0.9108
O ×8 at 0.5000 0.5000 0.6320
Volume 536.6 Å³ per formula unit, formation energy -43.87 eV per formula unit

Polymorphs of Na6ScNb3Si6O24 (±30 kJ/mol)

1) P1, 507.1 Å³ per formula unit, energy above the lowest 0.0 kJ/mol
   Na: 6 to 8 O at 2.28–2.91 Å
   Sc: 6 O at 2.01–2.20 Å
   Nb: 6 O at 1.87–2.08 Å
   Si: 4 O at 1.58–1.67 Å
   O: 1 Si at 1.58–1.67 Å, 0 to 1 Nb at 1.87–2.08 Å, 0 to 3 Na at 2.28–2.91 Å, 0 to 1 Sc at 2.01–2.20 Å
2) P1, 507.1 Å³ per formula unit, energy above the lowest 8.2 kJ/mol
   Na: 6 to 8 O at 2.33–3.05 Å
   Sc: 6 O at 2.00–2.17 Å
   Nb: 6 O at 1.87–2.06 Å
   Si: 4 O at 1.58–1.68 Å
   O: 1 Si at 1.58–1.68 Å, 0 to 1 Sc at 2.00–2.17 Å, 0 to 3 Na at 2.33–3.05 Å, 0 to 1 Nb at 1.87–2.06 Å

Polymorphs of Sc11Nb3O24 (±6 kcal/mol)

a) P1, 425.4 Å³ per formula unit, energy above the lowest 3.2 kcal/mol
   Sc: 6 to 7 O at 2.00–2.84 Å
   Nb: 6 to 7 O at 1.89–2.44 Å
   O: 0 to 2 Nb at 1.89–2.44 Å, 2 to 4 Sc at 2.00–2.84 Å
b) P1, 426.9 Å³ per formula unit, energy above the lowest 0.0 kcal/mol
   Sc: 7 O at 2.01–2.87 Å
   Nb: 6 to 7 O at 1.92–2.76 Å
   O: 0 to 2 Nb at 1.92–2.76 Å, 2 to 4 Sc at 2.01–2.87 Å